Relaxed crystal structures (computed, machine-learned potential, ±3 kJ/mol per atom)

### RbPbBr3
Space group P1 (No. 1), 5 atoms in the conventional cell
Cell: a = 5.848 Å, b = 5.850 Å, c = 5.884 Å, α = 90.85 °, β = 90.65 °, γ = 90.14 °
Rb ×1 at 0.0216 0.0248 0.9144; neighbours 7 Br at 3.56–4.23 Å
Pb ×1 at 0.4993 0.4988 0.5156; neighbours 6 Br at 2.90–3.00 Å
Br ×1 at 0.9981 0.5091 0.5547; neighbours 2 Pb at 2.92–2.94 Å, 2 Rb at 3.56–3.66 Å
Br ×1 at 0.4786 0.4761 0.0232; neighbours 2 Pb at 2.90–3.00 Å, 3 Rb at 3.79–4.23 Å
Br ×1 at 0.5089 0.9976 0.5541; neighbours 2 Pb at 2.92–2.94 Å, 2 Rb at 3.57–3.65 Å
Volume 201.3 Å³ per formula unit, formation energy −629 kJ/mol

---

### Pb4SeBr6
Space group Cm (No. 8), 22 atoms in the conventional cell
Cell: a = 18.164 Å, b = 4.293 Å, c = 9.798 Å, β = 120.00 °
Pb ×2 at 0.9884 0.0000 0.9940; neighbours 1 Se at 2.83 Å, 6 Br at 2.95–3.54 Å
Pb ×2 at 0.7340 0.0000 0.9790; neighbours 8 Br at 2.99–3.45 Å
Pb ×2 at 0.4993 0.0000 0.4698; neighbours 2 Se at 2.83 Å, 6 Br at 3.00–3.66 Å
Pb ×2 at 0.2315 0.0000 0.4543; neighbours 7 Br at 3.03–3.32 Å, 1 Se at 3.27 Å
Se ×2 at 0.5255 0.5000 0.3107; neighbours 4 Pb at 2.83–3.27 Å
Br ×2 at 0.1349 0.5000 0.1575; neighbours 5 Pb at 3.07–3.32 Å
Br ×2 at 0.8614 0.5000 0.9120; neighbours 4 Pb at 2.95–3.45 Å
Br ×2 at 0.3729 0.5000 0.5772; neighbours 5 Pb at 3.09–3.66 Å
Br ×2 at 0.6052 0.5000 0.8142; neighbours 5 Pb at 2.99–3.63 Å
Br ×2 at 0.6922 0.0000 0.6266; neighbours 4 Pb at 3.03–3.14 Å
Br ×2 at 0.3128 0.0000 0.2301; neighbours 4 Pb at 3.00–3.20 Å
Volume 330.8 Å³ per formula unit, formation energy −869 kJ/mol

---

### PbTaBr
Space group F-43m (No. 216), 12 atoms in the conventional cell
Cell: a = 6.667 Å
Ta ×4 at 0.0000 0.0000 0.0000; neighbours 4 Br at 2.89 Å
Pb ×4 at 0.0000 0.0000 0.5000; neighbours 4 Br at 2.89 Å
Br ×4 at 0.7500 0.2500 0.7500; neighbours 4 Pb at 2.89 Å, 4 Ta at 2.89 Å
Volume 74.1 Å³ per formula unit, formation energy 391 kJ/mol
Same arrangement of atoms: CsRbN